Relaxed crystal structure (computed, ±0.7 kcal/mol per atom)

Cs2RbAsF6
Space group Fm-3m (No. 225), 40 atoms in the conventional cell
Cell: a = 9.354 Å
Cs ×8 at 0.2500 0.2500 0.7500
Rb ×4 at 0.5000 0.5000 0.5000
As ×4 at 0.5000 0.0000 0.5000
F ×24 at 0.2182 0.5000 0.5000
Volume 204.6 Å³ per formula unit, formation energy -611 kcal/mol
Same arrangement of atoms: Cs2KGaF6, Sr2EuSbO6, RbK2DyCl6, Cs2NaAlH6